# Crystal structures of LiAg4P4O12 (calculated, ±3 kcal/mol)

a) P1, 283.6 Å³ per formula unit, energy above the lowest 2.1 kcal/mol
   Li: 2 O at 1.88 Å
   Ag: 1 to 5 O at 2.26–2.58 Å
   P: 4 O at 1.47–1.61 Å
   O: 1 to 2 P at 1.47–1.61 Å, 0 to 2 Ag at 2.26–2.58 Å, 0 to 1 Li at 1.88 Å
b) P1, 299.9 Å³ per formula unit, energy above the lowest 0.0 kcal/mol
   Li: 4 O at 1.88–2.48 Å
   Ag: 2 to 5 O at 2.31–2.65 Å
   P: 4 O at 1.48–1.61 Å
   O: 1 to 2 P at 1.48–1.61 Å, 0 to 1 Li at 1.88–2.48 Å, 0 to 3 Ag at 2.31–2.65 Å

# Crystal structures of LiAg8Si2O8 (±7 meV/atom)

a) P2, 273.5 Å³ per formula unit, energy above the lowest 11 meV/atom; a = 7.220 Å, b = 4.831 Å, c = 7.844 Å, β = 91.6 °
   Li: 4 O at 1.89–1.92 Å
   Si: 4 O at 1.62–1.65 Å
   Ag: 2 to 3 O at 2.13–2.75 Å
   O: 1 Si at 1.62–1.65 Å, 0 to 1 Li at 1.89–1.92 Å, 2 to 3 Ag at 2.13–2.75 Å

b) P2, 272.1 Å³ per formula unit, energy above the lowest 40 meV/atom; a = 5.968 Å, b = 5.499 Å, c = 8.292 Å, β = 90.8 °
   Li: 2 O at 1.82 Å
   Si: 4 O at 1.64 Å
   Ag: 2 to 4 O at 2.12–2.61 Å
   O: 1 Si at 1.64 Å, 0 to 1 Li at 1.82 Å, 3 Ag at 2.12–2.61 Å

c) P1, 259.5 Å³ per formula unit, energy above the lowest 0 meV/atom; a = 4.527 Å, b = 6.535 Å, c = 8.856 Å, α = 97.2 °, β = 92.0 °, γ = 92.5 °
   Li: 4 O at 1.92–2.15 Å
   Si: 4 O at 1.63–1.65 Å
   Ag: 2 to 3 O at 2.10–2.67 Å, 0 to 1 Ag at 2.72 Å
   O: 1 Si at 1.63–1.65 Å, 2 to 3 Ag at 2.10–2.67 Å, 0 to 1 Li at 1.92–2.15 Å

# Crystal structures of LiAgF2 (±3 kJ/mol)

1) Pmn2_1, 51.1 Å³ per formula unit, relative energy 7.8 kJ/mol; a = 3.112 Å, b = 6.609 Å, c = 4.969 Å
   Li (0.500, 0.081, 0.082): 4 F at 1.84–1.86 Å
   Ag (0.500, 0.372, 0.606): 5 F at 2.28–2.56 Å
   F (0.500, 0.036, 0.713): 3 Li at 1.86 Å, 1 Ag at 2.28 Å
   F (0.500, 0.358, 0.121): 1 Li at 1.84 Å, 4 Ag at 2.37–2.56 Å
2) Pna2_1, 52.6 Å³ per formula unit, relative energy 8.3 kJ/mol; a = 5.451 Å, b = 7.132 Å, c = 5.416 Å
   Li (0.072, 0.627, 0.000): 4 F at 1.83–1.85 Å
   Ag (0.065, 0.136, 0.995): 4 F at 2.29–2.39 Å
   F (0.036, 0.579, 0.330): 2 Li at 1.83 Å, 2 Ag at 2.29–2.39 Å
   F (0.100, 0.158, 0.427): 2 Li at 1.84 Å, 2 Ag at 2.31–2.35 Å
3) P2_1/m, 45.7 Å³ per formula unit, relative energy 0.0 kJ/mol; a = 3.912 Å, b = 3.156 Å, c = 7.403 Å, β = 90.2 °
   Li (0.750, 0.750, 0.579): 5 F at 1.89–1.96 Å
   Ag (0.748, 0.750, 0.159): 7 F at 2.40–2.59 Å
   F (0.750, 0.250, 0.436): 4 Li at 1.90–1.96 Å, 2 Ag at 2.59 Å
   F (0.752, 0.750, 0.835): 1 Li at 1.89 Å, 5 Ag at 2.40–2.51 Å
4) C2/c, 50.1 Å³ per formula unit, relative energy 17.1 kJ/mol; a = 5.521 Å, b = 11.022 Å, c = 6.592 Å, β = 90.2 °
   Li (0.250, 0.814, 0.644): 4 F at 1.80–1.84 Å
   Ag (0.250, 0.933, 0.056): 5 F at 2.28–2.65 Å
   F (0.250, 0.850, 0.372): 2 Li at 1.82–1.84 Å, 1 Ag at 2.28 Å
   F (0.500, 0.602, 0.250): 2 Li at 1.80 Å, 4 Ag at 2.47–2.65 Å
   F (0.500, 0.899, 0.750): 2 Li at 1.80 Å, 4 Ag at 2.48–2.64 Å
5) Cmcm, 47.4 Å³ per formula unit, relative energy 5.5 kJ/mol; a = 3.081 Å, b = 11.089 Å, c = 5.551 Å
   Li (0.500, 0.608, 0.750): 4 F at 1.83 Å
   Ag (0.500, 0.871, 0.750): 6 F at 2.45–2.52 Å
   F (0.500, 0.802, 0.250): 2 Li at 1.84 Å, 2 Ag at 2.45 Å
   F (0.000, 0.000, 0.500): 2 Li at 1.83 Å, 4 Ag at 2.52 Å
6) Pnma, 45.5 Å³ per formula unit, relative energy 8.0 kJ/mol; a = 13.047 Å, b = 2.885 Å, c = 4.831 Å
   Li (0.199, 0.750, 0.749): 5 F at 1.91–2.03 Å
   Ag (0.438, 0.750, 0.776): 6 F at 2.39–2.50 Å
   F (0.410, 0.750, 0.288): 2 Li at 2.03 Å, 4 Ag at 2.39–2.50 Å
   F (0.208, 0.750, 0.356): 3 Li at 1.91–1.96 Å, 2 Ag at 2.43 Å

# Crystal structures of LiAgF3 (±7 meV/atom)

a) P-1, 60.0 Å³ per formula unit, relative energy 25 meV/atom; a = 5.305 Å, b = 5.320 Å, c = 5.550 Å, α = 63.0 °, β = 86.0 °, γ = 61.2 °
   Li (0.619, 0.720, 0.933): 5 F at 1.91–2.17 Å
   Ag (0.840, 0.304, 0.544): 6 F at 2.04–2.56 Å
   F (0.935, 0.509, 0.749): 1 Li at 2.03 Å, 2 Ag at 2.11 Å
   F (0.407, 0.861, 0.206): 2 Li at 1.93–2.02 Å, 2 Ag at 2.04–2.56 Å
   F (0.704, 0.238, 0.245): 2 Li at 1.91–2.17 Å, 2 Ag at 2.08–2.48 Å
b) Cc, 60.9 Å³ per formula unit, relative energy 9 meV/atom; a = 8.826 Å, b = 5.771 Å, c = 5.871 Å, β = 125.4 °
   Li (0.932, 0.259, 0.596): 4 F at 1.83–2.08 Å
   Ag (0.738, 0.755, 0.461): 6 F at 2.05–2.59 Å
   F (0.850, 0.904, 0.273): 1 Li at 1.83 Å, 2 Ag at 2.05–2.48 Å
   F (0.984, 0.566, 0.726): 1 Li at 1.88 Å, 2 Ag at 2.10 Å
   F (0.676, 0.348, 0.236): 2 Li at 1.91–2.08 Å, 2 Ag at 2.07–2.59 Å
c) P6_122, 58.7 Å³ per formula unit, relative energy 0 meV/atom; a = 5.281 Å, c = 14.581 Å
   Li (0.070, 0.035, 0.583): 6 F at 1.94–2.08 Å
   Ag (0.693, 0.386, 0.750): 6 F at 2.07–2.48 Å
   F (0.000, 0.734, 0.833): 2 Li at 2.08 Å, 2 Ag at 2.12 Å
   F (0.344, 0.062, 0.677): 2 Li at 1.94–1.96 Å, 2 Ag at 2.07–2.48 Å
d) P2_1/c, 55.5 Å³ per formula unit, relative energy 18 meV/atom; a = 5.108 Å, b = 5.465 Å, c = 9.431 Å, β = 122.6 °
   Li (0.500, 0.000, 0.000): 6 F at 1.95–2.16 Å
   Li (0.000, 0.000, 0.500): 6 F at 1.96–2.15 Å
   Ag (0.773, 0.578, 0.292): 7 F at 2.08–2.59 Å
   F (0.106, 0.070, 0.750): 2 Ag at 2.11 Å, 2 Li at 2.15 Å
   F (0.732, 0.291, 0.426): 2 Li at 1.96–2.02 Å, 3 Ag at 2.09–2.59 Å
   F (0.375, 0.281, 0.076): 2 Li at 1.95–2.03 Å, 2 Ag at 2.08–2.54 Å
e) Cmmm, 60.1 Å³ per formula unit, relative energy 15 meV/atom; a = 7.651 Å, b = 10.280 Å, c = 3.055 Å
   Li (0.750, 0.750, 0.500): 6 F at 1.98–2.22 Å
   Ag (0.500, 0.000, 0.000): 4 F at 2.10 Å
   Ag (0.500, 0.500, 0.000): 4 F at 2.02 Å
   F (0.500, 0.860, 0.500): 2 Ag at 2.10 Å, 2 Li at 2.22 Å
   F (0.193, 0.135, 0.000): 2 Li at 1.98 Å, 1 Ag at 2.02 Å
f) P2_1/c, 59.2 Å³ per formula unit, relative energy 8 meV/atom; a = 5.362 Å, b = 5.525 Å, c = 9.400 Å, β = 121.7 °
   Li (0.236, 0.978, 0.716): 5 F at 1.87–2.22 Å
   Ag (0.000, 0.500, 0.500): 4 F at 2.04–2.08 Å
   Ag (0.500, 0.500, 0.000): 6 F at 2.08–2.50 Å
   F (0.121, 0.842, 0.466): 2 Li at 2.03–2.22 Å, 2 Ag at 2.08 Å
   F (0.825, 0.861, 0.130): 1 Li at 1.87 Å, 2 Ag at 2.04–2.50 Å
   F (0.466, 0.671, 0.793): 2 Li at 1.96–2.00 Å, 1 Ag at 2.08 Å
g) P-1, 65.3 Å³ per formula unit, relative energy 13 meV/atom; a = 5.139 Å, b = 5.395 Å, c = 5.570 Å, α = 65.3 °, β = 69.0 °, γ = 77.8 °
   Li (0.837, 0.516, 0.855): 4 F at 1.82–1.92 Å
   Ag (0.516, 0.827, 0.324): 6 F at 2.04–2.58 Å
   F (0.718, 0.204, 0.889): 1 Li at 1.82 Å, 2 Ag at 2.04–2.46 Å
   F (0.275, 0.168, 0.417): 1 Li at 1.89 Å, 2 Ag at 2.10–2.13 Å
   F (0.222, 0.487, 0.783): 2 Li at 1.86–1.92 Å, 2 Ag at 2.08–2.58 Å
h) C2/c, 63.4 Å³ per formula unit, relative energy 11 meV/atom; a = 9.497 Å, b = 9.091 Å, c = 5.903 Å, β = 95.5 °
   Li (0.821, 0.088, 0.189): 4 F at 1.84–1.90 Å
   Ag (0.500, 0.281, 0.250): 6 F at 2.06–2.50 Å
   Ag (0.500, 0.087, 0.750): 6 F at 2.03–2.53 Å
   F (0.870, 0.068, 0.886): 2 Li at 1.86–1.90 Å, 1 Ag at 2.06 Å
   F (0.624, 0.249, 0.640): 1 Li at 1.84 Å, 2 Ag at 2.03–2.50 Å
   F (0.621, 0.096, 0.150): 1 Li at 1.90 Å, 3 Ag at 2.13–2.53 Å